Crystal structures (computed, ±0.05 eV per atom)

LiZr2Ru
Space group P4/mmm (No. 123), 4 atoms in the conventional cell
Cell: a = 4.621 Å, c = 3.262 Å
Li ×1 at 0.5000 0.5000 0.0000; neighbours 8 Zr at 2.83 Å, 4 Ru at 3.27 Å
Zr ×2 at 0.5000 0.0000 0.5000; neighbours 4 Li at 2.83 Å, 4 Ru at 2.83 Å, 6 Zr at 3.26 Å
Ru ×1 at 0.0000 0.0000 0.0000; neighbours 8 Zr at 2.83 Å, 2 Ru at 3.26 Å, 4 Li at 3.27 Å
Volume 69.7 Å³ per formula unit, formation energy −0.81 eV per formula unit

Li5MnO3F
Space group P2_1 (No. 4), 20 atoms in the conventional cell
Cell: a = 4.633 Å, b = 6.566 Å, c = 6.556 Å, β = 90.10 °
Li ×2 at 0.7074 0.6933 0.4759; neighbours 2 O at 1.91–1.93 Å, 2 F at 2.12–2.18 Å
Li ×2 at 0.7819 0.4575 0.7469; neighbours 1 F at 1.87 Å, 3 O at 1.90–1.93 Å
Li ×2 at 0.2923 0.4918 0.7511; neighbours 3 O at 1.89–1.96 Å, 1 F at 1.93 Å
Li ×2 at 0.7678 0.6987 0.0221; neighbours 4 O at 1.90–2.06 Å
Li ×2 at 0.2668 0.7732 0.9522; neighbours 4 O at 1.95–2.25 Å
Mn ×2 at 0.7318 0.9881 0.7576; neighbours 3 O at 1.98–2.03 Å, 1 F at 2.15 Å
O ×2 at 0.5613 0.7074 0.7515; neighbours 5 Li at 1.89–2.02 Å, 1 Mn at 2.01 Å
O ×2 at 0.4940 0.7438 0.2324; neighbours 5 Li at 1.90–2.12 Å, 1 Mn at 1.98 Å
O ×2 at 0.0276 0.4768 0.9835; neighbours 6 Li at 1.91–2.25 Å, 1 Mn at 2.03 Å
F ×2 at 0.0316 0.4695 0.5227; neighbours 4 Li at 1.87–2.18 Å, 1 Mn at 2.15 Å
Volume 99.7 Å³ per formula unit, formation energy −22.04 eV per formula unit